Relaxed crystal structures (computed, ±0.05 eV per atom)

### C3HCl9N3Sb
Space group P2_1/c (No. 14), 68 atoms in the conventional cell
Cell: a = 12.943 Å, b = 9.393 Å, c = 13.520 Å, β = 120.85 °
Sb ×4 at 0.2507 0.6203 0.4565; neighbours 6 Cl at 2.33–2.43 Å
H ×4 at 0.9441 0.6971 0.2175; neighbours 1 N at 1.03 Å
C ×4 at 0.6738 0.5889 0.9542; neighbours 2 N at 1.33 Å, 1 Cl at 1.68 Å
C ×4 at 0.7654 0.6317 0.1429; neighbours 2 N at 1.31–1.35 Å, 1 Cl at 1.68 Å
C ×4 at 0.8689 0.6455 0.0450; neighbours 2 N at 1.30–1.35 Å, 1 Cl at 1.68 Å
N ×4 at 0.6664 0.5948 0.0490; neighbours 2 C at 1.31–1.33 Å
N ×4 at 0.8678 0.6632 0.1438; neighbours 1 H at 1.03 Å, 2 C at 1.35 Å
N ×4 at 0.7731 0.6081 0.9485; neighbours 2 C at 1.30–1.34 Å
Cl ×4 at 0.1201 0.8129 0.3377; neighbours 1 Sb at 2.43 Å
Cl ×4 at 0.3660 0.4259 0.5715; neighbours 1 Sb at 2.37 Å
Cl ×4 at 0.2673 0.7322 0.6205; neighbours 1 Sb at 2.36 Å
Cl ×4 at 0.0716 0.5064 0.4226; neighbours 1 Sb at 2.37 Å
Cl ×4 at 0.2297 0.5064 0.2920; neighbours 1 Sb at 2.36 Å
Cl ×4 at 0.4184 0.7458 0.4834; neighbours 1 Sb at 2.33 Å
Cl ×4 at 0.7685 0.6397 0.2682; neighbours 1 C at 1.68 Å
Cl ×4 at 0.5466 0.5555 0.8292; neighbours 1 C at 1.68 Å
Cl ×4 at 0.9993 0.6738 0.0501; neighbours 1 C at 1.68 Å
Volume 352.8 Å³ per formula unit, formation energy -6.42 eV per formula unit

### Cs2LiNbF6
Space group I4/mmm (No. 139), 20 atoms in the conventional cell
Cell: a = 6.218 Å, c = 8.380 Å
Cs ×4 at 0.5000 0.0000 0.7500; neighbours 12 F at 3.04–3.11 Å
Li ×2 at 0.5000 0.5000 0.0000; neighbours 6 F at 2.02–2.34 Å
Nb ×2 at 0.0000 0.0000 0.0000; neighbours 6 F at 2.06–2.17 Å
F ×8 at 0.7342 0.2658 0.5000; neighbours 1 Nb at 2.06 Å, 1 Li at 2.34 Å, 4 Cs at 3.04 Å
F ×4 at 0.0000 0.0000 0.2585; neighbours 1 Li at 2.02 Å, 1 Nb at 2.17 Å, 4 Cs at 3.11 Å
Volume 162.0 Å³ per formula unit, formation energy -30.15 eV per formula unit

### Na5Zn2Nb2SiP5O24
Space group P1 (No. 1), 117 atoms in the conventional cell
Cell: a = 8.761 Å, b = 8.800 Å, c = 21.916 Å, α = 90.52 °, β = 90.21 °, γ = 119.74 °
Na: neighbours 6 to 8 O at 2.19–3.05 Å
Nb: neighbours 6 O at 1.88–2.14 Å
Zn: neighbours 5 to 6 O at 1.91–2.33 Å
Si: neighbours 4 O at 1.56–1.70 Å
P: neighbours 4 O at 1.47–1.62 Å
O: neighbours 0 to 1 P at 1.47–1.62 Å, 0 to 1 Nb at 1.88–2.14 Å, 0 to 1 Zn at 1.91–2.33 Å, 0 to 3 Na at 2.19–3.05 Å, 0 to 1 Si at 1.56–1.70 Å
Volume 489.0 Å³ per formula unit, formation energy -99.44 eV per formula unit

### Li5Co3Ti2O10
Space group P1 (No. 1), 20 atoms in the conventional cell
Cell: a = 5.036 Å, b = 5.067 Å, c = 7.654 Å, α = 71.13 °, β = 71.06 °, γ = 80.37 °
Li ×1 at 0.2320 0.5095 0.5925; neighbours 6 O at 2.01–2.31 Å
Li ×1 at 0.4215 0.4830 0.2043; neighbours 6 O at 2.02–2.35 Å
Li ×1 at 0.4986 0.0016 0.4990; neighbours 6 O at 2.07–2.11 Å
Li ×1 at 0.7814 0.5069 0.4029; neighbours 6 O at 2.00–2.20 Å
Li ×1 at 0.5927 0.5107 0.7904; neighbours 6 O at 2.02–2.20 Å
Ti ×1 at 0.1026 0.9884 0.3032; neighbours 6 O at 1.90–2.01 Å, 1 Ti at 2.88 Å
Ti ×1 at 0.8913 0.0200 0.6939; neighbours 6 O at 1.87–2.05 Å, 1 Ti at 2.88 Å
Co ×1 at 0.0038 0.5030 0.9963; neighbours 6 O at 2.02–2.15 Å
Co ×1 at 0.3038 0.0001 0.8933; neighbours 6 O at 2.02–2.14 Å
Co ×1 at 0.6947 0.0019 0.1007; neighbours 6 O at 1.92–1.95 Å
O ×1 at 0.0207 0.7729 0.1543; neighbours 3 Co at 1.92–2.14 Å, 1 Ti at 1.98 Å, 2 Li at 2.07–2.35 Å
O ×1 at 0.1320 0.2274 0.4536; neighbours 2 Ti at 1.92–1.97 Å, 4 Li at 2.07–2.24 Å
O ×1 at 0.3544 0.2305 0.0639; neighbours 3 Co at 1.95–2.15 Å, 1 Ti at 2.01 Å, 2 Li at 2.04–2.20 Å
O ×1 at 0.2315 0.7606 0.7497; neighbours 3 Li at 2.01–2.09 Å, 2 Co at 2.02 Å, 1 Ti at 2.05 Å
O ×1 at 0.4429 0.7719 0.3284; neighbours 1 Ti at 1.90 Å, 1 Co at 1.94 Å, 4 Li at 2.02–2.11 Å
O ×1 at 0.5714 0.2437 0.6497; neighbours 1 Ti at 1.87 Å, 4 Li at 2.00–2.08 Å, 1 Co at 2.06 Å
O ×1 at 0.7686 0.2278 0.2370; neighbours 2 Co at 1.92–2.05 Å, 1 Ti at 2.01 Å, 3 Li at 2.03–2.20 Å
O ×1 at 0.6622 0.7742 0.9475; neighbours 3 Co at 1.95–2.07 Å, 1 Ti at 2.03 Å, 2 Li at 2.16–2.20 Å
O ×1 at 0.8698 0.7768 0.5444; neighbours 2 Ti at 1.91–1.97 Å, 4 Li at 2.09–2.17 Å
O ×1 at 0.9322 0.2302 0.8603; neighbours 3 Co at 1.95–2.11 Å, 1 Ti at 1.98 Å, 2 Li at 2.13–2.31 Å
Volume 174.4 Å³ per formula unit, formation energy -46.08 eV per formula unit

### CuSeClO5
Space group Pna2_1 (No. 33), 64 atoms in the conventional cell
Cell: a = 9.486 Å, b = 6.301 Å, c = 17.731 Å
Cu ×4 at 0.1790 0.7715 0.7141; neighbours 2 O at 1.91–2.23 Å, 2 Cl at 2.17–2.22 Å
Cu ×4 at 0.8865 0.4917 0.0147; neighbours 4 O at 1.93–2.08 Å, 1 Cl at 2.66 Å
Se ×4 at 0.3738 0.7674 0.4560; neighbours 3 O at 1.66–1.86 Å
Se ×4 at 0.7716 0.3706 0.5838; neighbours 3 O at 1.66–1.85 Å
Cl ×4 at 0.8615 0.3142 0.3305; neighbours 1 Cu at 2.17 Å
Cl ×4 at 0.0897 0.4780 0.6635; neighbours 2 Cu at 2.22–2.66 Å
O ×4 at 0.3229 0.0201 0.7601; neighbours 1 O at 1.20 Å, 1 Cu at 2.23 Å
O ×4 at 0.4206 0.4514 0.7679; neighbours 2 O at 1.26–1.28 Å
O ×4 at 0.5488 0.7423 0.4604; neighbours 1 Se at 1.67 Å, 1 Cu at 1.94 Å
O ×4 at 0.6489 0.2916 0.5237; neighbours 1 Se at 1.66 Å, 1 Cu at 1.93 Å
O ×4 at 0.5372 0.3717 0.7860; neighbours 1 O at 1.26 Å
O ×4 at 0.5763 0.4141 0.2141; neighbours 1 O at 1.28 Å
O ×4 at 0.1053 0.5072 0.0159; neighbours 2 Se at 1.85 Å, 1 Cu at 2.08 Å
O ×4 at 0.6872 0.4187 0.0135; neighbours 1 Se at 1.66 Å, 1 Cu at 1.95 Å
O ×4 at 0.3289 0.0599 0.8264; neighbours 1 O at 1.20 Å
O ×4 at 0.8017 0.0876 0.1194; neighbours 1 Se at 1.66 Å, 1 Cu at 1.91 Å
Volume 132.5 Å³ per formula unit, formation energy -3.22 eV per formula unit

### LiCuPO4
Space group Pna2_1 (No. 33), 28 atoms in the conventional cell
Cell: a = 11.292 Å, b = 5.614 Å, c = 4.947 Å
Li ×4 at 0.9480 0.6971 0.9854; neighbours 4 O at 1.96–2.05 Å
Cu ×4 at 0.8375 0.9129 0.4815; neighbours 4 O at 1.90–2.03 Å
P ×4 at 0.9018 0.2173 0.0002; neighbours 4 O at 1.53–1.55 Å
O ×4 at 0.9721 0.7242 0.3942; neighbours 1 P at 1.55 Å, 1 Cu at 1.90 Å, 1 Li at 2.05 Å
O ×4 at 0.9059 0.1966 0.3075; neighbours 1 P at 1.53 Å, 1 Li at 1.96 Å, 1 Cu at 1.97 Å
O ×4 at 0.8277 0.4379 0.9205; neighbours 1 P at 1.55 Å, 1 Cu at 1.90 Å, 1 Li at 2.02 Å
O ×4 at 0.8543 0.9844 0.8818; neighbours 1 P at 1.53 Å, 1 Li at 2.00 Å, 1 Cu at 2.03 Å
Volume 78.4 Å³ per formula unit, formation energy -14.49 eV per formula unit

### C5H6Cl4N2OP2
Space group P2_1/c (No. 14), 80 atoms in the conventional cell
Cell: a = 8.626 Å, b = 8.252 Å, c = 15.848 Å, β = 90.73 °
P ×4 at 0.2577 0.6794 0.6901; neighbours 1 N at 1.70 Å, 2 C at 1.89 Å
P ×4 at 0.2085 0.9209 0.5725; neighbours 1 N at 1.70 Å, 2 C at 1.89 Å
H ×4 at 0.3216 0.3658 0.6849; neighbours 1 C at 1.09 Å
H ×4 at 0.4399 0.3632 0.5938; neighbours 1 C at 1.09 Å
H ×4 at 0.2395 0.3146 0.5850; neighbours 1 C at 1.09 Å
H ×4 at 0.1958 0.9330 0.4054; neighbours 1 C at 1.09 Å
H ×4 at 0.1457 0.7283 0.3829; neighbours 1 C at 1.09 Å
H ×4 at 0.3421 0.7907 0.3810; neighbours 1 C at 1.09 Å
C ×4 at 0.2845 0.6101 0.5202; neighbours 1 O at 1.22 Å, 2 N at 1.39 Å
C ×4 at 0.3640 0.8665 0.6529; neighbours 2 Cl at 1.75–1.77 Å, 2 P at 1.89 Å
C ×4 at 0.0861 0.7964 0.6464; neighbours 2 Cl at 1.75–1.77 Å, 2 P at 1.89 Å
C ×4 at 0.3249 0.3899 0.6175; neighbours 3 H at 1.09 Å, 1 N at 1.47 Å
C ×4 at 0.2317 0.8074 0.4123; neighbours 3 H at 1.09 Å, 1 N at 1.47 Å
N ×4 at 0.2890 0.5621 0.6040; neighbours 2 C at 1.39–1.47 Å, 1 P at 1.70 Å
N ×4 at 0.2467 0.7703 0.5026; neighbours 2 C at 1.39–1.47 Å, 1 P at 1.70 Å
Cl ×4 at 0.5482 0.8273 0.6119; neighbours 1 C at 1.75 Å
Cl ×4 at 0.3747 0.0134 0.7346; neighbours 1 C at 1.77 Å
Cl ×4 at 0.9410 0.6802 0.5972; neighbours 1 C at 1.75 Å
Cl ×4 at 0.0044 0.9185 0.7266; neighbours 1 C at 1.77 Å
O ×4 at 0.3111 0.5148 0.4636; neighbours 1 C at 1.22 Å
Volume 282.0 Å³ per formula unit, formation energy -3.71 eV per formula unit

### RbNdCl4O4
Space group P2_1 (No. 4), 20 atoms in the conventional cell
Cell: a = 7.562 Å, b = 6.635 Å, c = 8.535 Å, β = 90.34 °
Rb ×2 at 0.7515 0.0002 0.9089; neighbours 8 O at 2.81–3.60 Å, 6 Cl at 3.20–3.73 Å
Nd ×2 at 0.2495 0.9999 0.4648; neighbours 2 O at 2.28 Å, 8 Cl at 2.87–3.43 Å
Cl ×2 at 0.6093 0.2119 0.2855; neighbours 1 O at 1.66 Å, 2 Nd at 3.05–3.43 Å, 2 Rb at 3.67–3.71 Å
Cl ×2 at 0.8876 0.7881 0.2858; neighbours 1 O at 1.66 Å, 2 Nd at 3.05–3.43 Å, 2 Rb at 3.65–3.73 Å
Cl ×2 at 0.4981 0.2204 0.6601; neighbours 2 Nd at 2.87–2.90 Å, 1 Rb at 3.20 Å
Cl ×2 at 0.0039 0.7797 0.6606; neighbours 2 Nd at 2.87–2.90 Å, 1 Rb at 3.21 Å
O ×2 at 0.6747 0.4760 0.9910; neighbours 1 O at 1.21 Å, 3 Rb at 3.29–3.60 Å
O ×2 at 0.8282 0.5246 0.9894; neighbours 1 O at 1.21 Å, 3 Rb at 3.28–3.59 Å
O ×2 at 0.3898 0.2038 0.2907; neighbours 1 Cl at 1.66 Å, 1 Nd at 2.28 Å, 1 Rb at 2.81 Å
O ×2 at 0.1072 0.7957 0.2906; neighbours 1 Cl at 1.66 Å, 1 Nd at 2.28 Å, 1 Rb at 2.81 Å
Volume 214.1 Å³ per formula unit, formation energy -13.90 eV per formula unit

---

Relaxed crystal structure (±0.03 eV/atom)

CsHgCl3
Space group Pbam (No. 55), 10 atoms in the conventional cell
Cell: a = 7.440 Å, b = 7.448 Å, c = 5.410 Å
Cs ×2 at 0.0000 0.5000 0.0000
Hg ×2 at 0.5000 0.5000 0.5000
Cl ×2 at 0.5000 0.5000 0.0000
Cl ×4 at 0.7309 0.7283 0.5000
Volume 149.9 Å³ per formula unit, formation energy -1.439 eV/atom